Relaxed crystal structures (calculated, from a machine-learned potential, ±0.03 eV/atom)

### BaBr2
Space group Pnma (No. 62), 12 atoms in the conventional cell
Cell: a = 8.185 Å, b = 4.917 Å, c = 9.863 Å
Ba ×4 at 0.2477 0.2500 0.3815; neighbours 9 Br at 3.19–3.71 Å
Br ×4 at 0.0286 0.2500 0.6702; neighbours 5 Ba at 3.37–3.71 Å
Br ×4 at 0.3567 0.7500 0.5697; neighbours 4 Ba at 3.19–3.27 Å
Volume 99.2 Å³ per formula unit, formation energy -2.582 eV/atom

### BaBr3
Space group P2_1/m (No. 11), 8 atoms in the conventional cell
Cell: a = 5.741 Å, b = 5.312 Å, c = 8.543 Å, β = 99.46 °
Ba ×2 at 0.7987 0.7500 0.2106; neighbours 9 Br at 3.20–3.51 Å
Br ×2 at 0.0976 0.2500 0.3734; neighbours 1 Br at 2.84 Å, 3 Ba at 3.34–3.51 Å
Br ×2 at 0.7423 0.2500 0.9594; neighbours 4 Ba at 3.20–3.40 Å
Br ×2 at 0.5916 0.2500 0.3731; neighbours 1 Br at 2.84 Å, 2 Ba at 3.31 Å
Volume 128.5 Å³ per formula unit, formation energy -1.862 eV/atom

Relaxed crystal structures (±0.7 kcal/mol per atom)

### BaBrCl
Space group Pnma (No. 62), 12 atoms in the conventional cell
Cell: a = 7.913 Å, b = 4.902 Å, c = 9.924 Å
Ba ×4 at 0.2298 0.7500 0.3969; neighbours 5 Cl at 3.12–3.97 Å, 4 Br at 3.20–3.27 Å
Br ×4 at 0.3580 0.2500 0.5825; neighbours 4 Ba at 3.20–3.27 Å
Cl ×4 at 0.0122 0.7500 0.6586; neighbours 5 Ba at 3.12–3.97 Å
Volume 96.2 Å³ per formula unit, formation energy -190 kcal/mol

### BaBrCl
Space group Pnma (No. 62), 12 atoms in the conventional cell
Cell: a = 8.103 Å, b = 4.770 Å, c = 9.425 Å
Ba ×4 at 0.7637 0.7500 0.6221; neighbours 4 Cl at 3.07–3.12 Å, 5 Br at 3.36–3.50 Å
Br ×4 at 0.5296 0.7500 0.3282; neighbours 5 Ba at 3.36–3.50 Å
Cl ×4 at 0.6431 0.7500 0.9326; neighbours 4 Ba at 3.07–3.12 Å
Volume 91.1 Å³ per formula unit, formation energy -195 kcal/mol

### Ba2Cu3BrClO4
Space group I-4m2 (No. 119), 22 atoms in the conventional cell
Cell: a = 5.509 Å, c = 14.148 Å
Ba ×4 at 0.5000 0.0000 0.3843; neighbours 4 O at 2.73 Å, 2 Cl at 3.20 Å, 2 Br at 3.20 Å
Cu ×4 at 0.0000 0.0000 0.2500; neighbours 4 O at 1.95 Å
Cu ×2 at 0.0000 0.5000 0.2500; neighbours 4 O at 1.93 Å
Br ×2 at 0.0000 0.0000 0.5000; neighbours 4 Ba at 3.20 Å
Cl ×2 at 0.5000 0.5000 0.5000; neighbours 4 Ba at 3.20 Å
O ×8 at 0.2477 0.2523 0.2500; neighbours 3 Cu at 1.93–1.95 Å, 2 Ba at 2.73 Å
Volume 214.7 Å³ per formula unit, formation energy -450 kcal/mol

### Ba7BrClF12
Space group P-6 (No. 174), 21 atoms in the conventional cell
Cell: a = 10.594 Å, c = 4.161 Å
Ba ×3 at 0.2872 0.3963 0.0000; neighbours 7 F at 2.61–2.77 Å, 2 Br at 3.37 Å
Ba ×1 at 0.0000 0.0000 0.5000; neighbours 9 F at 2.54–2.86 Å
Ba ×3 at 0.4106 0.1082 0.5000; neighbours 7 F at 2.58–2.97 Å, 2 Cl at 3.30 Å
Br ×1 at 0.3333 0.6667 0.5000; neighbours 6 Ba at 3.37 Å
Cl ×1 at 0.6667 0.3333 0.0000; neighbours 6 Ba at 3.30 Å
F ×3 at 0.0483 0.4368 0.0000; neighbours 4 Ba at 2.60–2.77 Å
F ×3 at 0.2143 0.1152 0.0000; neighbours 5 Ba at 2.68–2.97 Å
F ×3 at 0.4299 0.3653 0.5000; neighbours 4 Ba at 2.63–2.69 Å
F ×3 at 0.1207 0.2761 0.5000; neighbours 4 Ba at 2.54–2.61 Å
Volume 404.4 Å³ per formula unit, formation energy -1940 kcal/mol

### Ba12Br3Cl2F19
Space group Amm2 (No. 38), 72 atoms in the conventional cell
Cell: a = 4.272 Å, b = 24.331 Å, c = 14.039 Å
Ba ×4 at 0.5000 0.1876 0.1874; neighbours 7 F at 2.65–2.72 Å, 2 Cl at 3.37 Å
Ba ×2 at 0.5000 0.0000 0.6222; neighbours 7 F at 2.64–2.73 Å, 2 Br at 3.40 Å
Ba ×2 at 0.5000 0.0000 0.1764; neighbours 5 F at 2.48–2.67 Å, 4 Cl at 3.35 Å
Ba ×4 at 0.5000 0.4100 0.4141; neighbours 5 F at 2.50–2.70 Å, 2 Cl at 3.32 Å, 2 Br at 3.39 Å
Ba ×4 at 0.0000 0.2370 0.9287; neighbours 7 F at 2.55–2.99 Å, 2 Br at 3.34 Å
Ba ×4 at 0.0000 0.4177 0.8886; neighbours 7 F at 2.55–3.00 Å, 2 Br at 3.34 Å
Ba ×4 at 0.0000 0.3467 0.1821; neighbours 7 F at 2.55–3.02 Å, 3 Br at 3.35–4.14 Å
Br ×2 at 0.0000 0.0000 0.8106; neighbours 8 Ba at 3.39–4.14 Å
Br ×4 at 0.5000 0.3341 0.0000; neighbours 6 Ba at 3.34 Å
Cl ×4 at 0.0000 0.0947 0.0947; neighbours 6 Ba at 3.32–3.37 Å
F ×4 at 0.5000 0.1883 0.9961; neighbours 4 Ba at 2.62–2.69 Å
F ×4 at 0.5000 0.4089 0.7823; neighbours 4 Ba at 2.61–2.70 Å
F ×4 at 0.5000 0.4034 0.2219; neighbours 4 Ba at 2.60–2.73 Å
F ×4 at 0.5000 0.2188 0.7834; neighbours 5 Ba at 2.65–3.02 Å
F ×2 at 0.5000 0.0000 0.4342; neighbours 5 Ba at 2.64–3.00 Å
F ×2 at 0.5000 0.5000 0.4998; neighbours 3 Ba at 2.48–2.50 Å
F ×4 at 0.0000 0.1395 0.8625; neighbours 4 Ba at 2.55 Å
F ×2 at 0.0000 0.5000 0.7759; neighbours 4 Ba at 2.55 Å
F ×4 at 0.0000 0.2446 0.1196; neighbours 4 Ba at 2.63–2.72 Å
F ×4 at 0.0000 0.3188 0.8061; neighbours 4 Ba at 2.63–2.71 Å
F ×4 at 0.0000 0.4376 0.0729; neighbours 4 Ba at 2.63–2.71 Å
Volume 729.7 Å³ per formula unit, formation energy -3246 kcal/mol

### Cs2BaBr4
Space group I-42d (No. 122), 28 atoms in the conventional cell
Cell: a = 10.078 Å, c = 10.404 Å
Cs ×8 at 0.2500 0.1103 0.3750; neighbours 8 Br at 3.45–3.68 Å
Ba ×4 at 0.5000 0.0000 0.7500; neighbours 8 Br at 3.28–3.57 Å
Br ×16 at 0.0711 0.6844 0.9649; neighbours 2 Ba at 3.28–3.57 Å, 4 Cs at 3.45–3.68 Å
Volume 264.2 Å³ per formula unit, formation energy -367 kcal/mol

### Ba2MgCu3Br2O4
Space group P-1 (No. 2), 12 atoms in the conventional cell
Cell: a = 5.582 Å, b = 6.079 Å, c = 9.301 Å, α = 72.66 °, β = 88.20 °, γ = 73.18 °
Ba ×2 at 0.7668 0.6638 0.6770; neighbours 2 O at 2.52–2.56 Å, 4 Br at 3.22–3.40 Å
Mg ×1 at 0.5000 0.5000 0.0000; neighbours 4 O at 1.96–2.05 Å
Cu ×1 at 0.0000 0.5000 0.0000; neighbours 4 O at 1.90–2.02 Å
Cu ×1 at 0.5000 0.0000 0.0000; neighbours 2 O at 1.85 Å
Cu ×1 at 0.0000 0.0000 0.0000; neighbours 2 O at 1.84 Å
Br ×2 at 0.7500 0.2465 0.5062; neighbours 4 Ba at 3.22–3.40 Å
O ×2 at 0.6667 0.7525 0.9240; neighbours 2 Cu at 1.85–2.02 Å, 1 Mg at 1.96 Å, 1 Ba at 2.52 Å
O ×2 at 0.8275 0.3230 0.9268; neighbours 2 Cu at 1.84–1.90 Å, 1 Mg at 2.05 Å, 1 Ba at 2.56 Å
Volume 287.8 Å³ per formula unit, formation energy -465 kcal/mol

### NaBaCuBrO2
Space group P4mm (No. 99), 6 atoms in the conventional cell
Cell: a = 3.942 Å, c = 7.083 Å
Ba ×1 at 0.5000 0.5000 0.4697; neighbours 4 O at 2.59 Å, 4 Br at 3.43 Å
Na ×1 at 0.5000 0.5000 0.0336; neighbours 4 O at 2.42 Å, 4 Br at 3.42 Å
Cu ×1 at 0.0000 0.0000 0.2141; neighbours 4 O at 1.98 Å
Br ×1 at 0.0000 0.0000 0.7528; neighbours 4 Na at 3.42 Å, 4 Ba at 3.43 Å
O ×2 at 0.5000 0.0000 0.2329; neighbours 2 Cu at 1.98 Å, 2 Na at 2.42 Å, 2 Ba at 2.59 Å
Volume 110.1 Å³ per formula unit, formation energy -252 kcal/mol